Crystal structures (calculated, from a machine-learned potential, ±0.03 eV/atom)

### SeO5
Space group Pbca (No. 61), 48 atoms in the conventional cell
Cell: a = 7.712 Å, b = 8.896 Å, c = 9.459 Å
Se ×8 at 0.5181 0.5976 0.2690; neighbours 4 O at 1.63–1.69 Å
O ×8 at 0.8422 0.5416 0.1415; neighbours 1 Se at 1.67 Å
O ×8 at 0.6848 0.7833 0.0478
O ×8 at 0.8443 0.9517 0.2938; neighbours 1 Se at 1.69 Å
O ×8 at 0.5943 0.7507 0.3450; neighbours 1 Se at 1.65 Å
O ×8 at 0.4784 0.6332 0.1026; neighbours 1 Se at 1.63 Å
Volume 81.1 Å³ per formula unit, formation energy 0.496 eV/atom

---

### Sm4Si2Se3O7
Space group I4_1/amd (No. 141), 128 atoms in the conventional cell, origin choice 2
Cell: a = 11.931 Å, c = 14.167 Å
Sm ×16 at 0.6721 0.4221 0.1250; neighbours 6 O at 2.45–2.61 Å, 3 Se at 2.90–2.95 Å
Sm ×16 at 0.7605 0.2500 0.9161; neighbours 4 O at 2.33–3.21 Å, 5 Se at 2.92–3.40 Å
Si ×16 at 0.6244 0.7500 0.6563; neighbours 4 O at 1.62–1.64 Å
Se ×4 at 0.0000 0.2500 0.3750; neighbours 4 Sm at 2.90 Å
Se ×4 at 0.0000 0.7500 0.1250; neighbours 4 Sm at 2.92 Å
Se ×16 at 0.3538 0.5000 0.5000; neighbours 6 Sm at 2.93–3.40 Å
O ×8 at 0.0000 0.2500 0.6417; neighbours 2 Si at 1.63 Å, 2 Sm at 3.21 Å
O ×16 at 0.7713 0.2500 0.0804; neighbours 1 Si at 1.64 Å, 3 Sm at 2.33–2.45 Å
O ×32 at 0.1407 0.6306 0.7903; neighbours 1 Si at 1.62 Å, 3 Sm at 2.45–2.61 Å
Volume 252.1 Å³ per formula unit, formation energy -3.154 eV/atom

---

### Sm2Se2O
Space group P2_1/c (No. 14), 20 atoms in the conventional cell
Cell: a = 8.656 Å, b = 7.169 Å, c = 7.152 Å, β = 100.38 °
Sm ×4 at 0.1431 0.5532 0.7528; neighbours 1 O at 2.32 Å, 6 Se at 2.86–3.03 Å
Sm ×4 at 0.4272 0.1495 0.6747; neighbours 3 O at 2.32–2.36 Å, 5 Se at 2.92–3.88 Å
Se ×4 at 0.0781 0.2211 0.5300; neighbours 5 Sm at 2.86–3.06 Å
Se ×4 at 0.3192 0.8730 0.9308; neighbours 6 Sm at 2.92–3.88 Å
O ×4 at 0.3861 0.4153 0.8514; neighbours 4 Sm at 2.32–2.36 Å
Volume 109.1 Å³ per formula unit, formation energy -2.763 eV/atom

---

### Sm2Se3O20
Space group P-1 (No. 2), 50 atoms in the conventional cell
Cell: a = 6.395 Å, b = 6.577 Å, c = 21.745 Å, α = 86.02 °, β = 81.79 °, γ = 61.03 °
Sm ×2 at 0.1175 0.1659 0.1106; neighbours 8 O at 2.27–3.18 Å
Sm ×2 at 0.2165 0.1660 0.3894; neighbours 8 O at 2.27–3.21 Å
Se ×2 at 0.8341 0.8323 0.7500; neighbours 4 O at 1.64 Å
Se ×2 at 0.2018 0.1702 0.9300; neighbours 4 O at 1.62 Å
Se ×2 at 0.1299 0.1701 0.5699; neighbours 4 O at 1.62 Å
O ×2 at 0.5993 0.9880 0.7128; neighbours 1 Se at 1.64 Å, 1 Sm at 2.40 Å
O ×2 at 0.7932 0.6731 0.8074; neighbours 1 Se at 1.65 Å, 1 Sm at 2.40 Å
O ×2 at 0.9131 0.9884 0.7873; neighbours 1 Se at 1.64 Å, 1 Sm at 2.40 Å
O ×2 at 0.0337 0.6737 0.6926; neighbours 1 Se at 1.65 Å, 1 Sm at 2.40 Å
O ×2 at 0.8047 0.8894 0.9962; neighbours 1 Se at 1.62 Å, 1 Sm at 2.32 Å
O ×2 at 0.8030 0.8892 0.5038; neighbours 1 Se at 1.62 Å, 1 Sm at 2.32 Å
O ×2 at 0.0828 0.0439 0.8969; neighbours 1 Se at 1.62 Å, 1 Sm at 2.32 Å
O ×2 at 0.9942 0.4504 0.5796; neighbours 1 Se at 1.63 Å, 1 Sm at 2.31 Å
O ×2 at 0.9466 0.0754 0.6013; neighbours 1 Se at 1.63 Å, 1 Sm at 2.27 Å
O ×2 at 0.0573 0.4505 0.9204; neighbours 1 Se at 1.63 Å, 1 Sm at 2.31 Å
O ×2 at 0.4788 0.0763 0.8982; neighbours 1 Se at 1.63 Å, 1 Sm at 2.27 Å
O ×2 at 0.3738 0.0444 0.6035; neighbours 1 Se at 1.62 Å, 1 Sm at 2.32 Å
O ×2 at 0.7336 0.4003 0.7067; neighbours 1 O at 1.21 Å
O ×2 at 0.3464 0.5658 0.8208; neighbours 1 O at 1.21 Å, 1 Sm at 2.86 Å
O ×2 at 0.3478 0.6214 0.5634; neighbours 1 O at 1.20 Å, 1 Sm at 3.21 Å
O ×2 at 0.5898 0.4196 0.9345; neighbours 1 O at 1.20 Å
O ×2 at 0.5908 0.5631 0.6792; neighbours 1 O at 1.21 Å, 1 Sm at 2.85 Å
O ×2 at 0.3673 0.4026 0.7932; neighbours 1 O at 1.21 Å
O ×2 at 0.5067 0.5817 0.4347; neighbours 1 O at 1.20 Å
O ×2 at 0.4657 0.3778 0.0629; neighbours 1 O at 1.20 Å, 1 Sm at 3.18 Å
Volume 396.0 Å³ per formula unit, formation energy -1.169 eV/atom